Li3Cd polymorphs (calculated, ±7 meV/atom)

1) R-3m, 78.7 Å³ per formula unit, energy above the lowest 79 meV/atom; a = 3.035 Å, c = 29.615 Å
   Li (0.667, 0.333, 0.081): 3 Cd at 2.98 Å, 9 Li at 3.04–3.08 Å
   Li (0.333, 0.667, 0.167): 12 Li at 3.04–3.08 Å
   Cd (0.000, 0.000, 0.000): 6 Li at 2.98 Å, 6 Cd at 3.04 Å

2) I4/mmm, 72.6 Å³ per formula unit, energy above the lowest 0 meV/atom; a = 4.280 Å, c = 7.925 Å
   Li (0.500, 0.000, 0.750): 4 Cd at 2.92 Å, 8 Li at 2.92–3.03 Å
   Li (0.000, 0.000, 0.500): 8 Li at 2.92 Å, 4 Cd at 3.03 Å
   Cd (0.500, 0.500, 0.500): 12 Li at 2.92–3.03 Å

3) Fm-3m, 72.7 Å³ per formula unit, energy above the lowest 1 meV/atom; a = 6.625 Å
   Li (0.250, 0.250, 0.750): 4 Cd at 2.87 Å, 4 Li at 2.87 Å
   Li (0.000, 0.000, 0.000): 8 Li at 2.87 Å, 6 Cd at 3.31 Å
   Cd (0.500, 0.500, 0.500): 14 Li at 2.87–3.31 Å

* * *

Isostructural MgX2Cd, X = La, Pm, Eu, Gd, Dy and Tm, Fm-3m (No. 225) (±1.2 kcal/mol per atom)

compound,a (Å),volume per formula unit (Å³),shortest distance from X (Å),formation energy from the elements (kcal/mol)
MgLa2Cd,7.839,120.4,3.39,-22
MgPm2Cd,7.600,109.8,3.29,-21
MgEu2Cd,7.991,127.6,3.46,-19
MgGd2Cd,7.521,106.4,3.26,-21
MgDy2Cd,7.447,103.2,3.22,-21
MgTm2Cd,7.377,100.4,3.19,-20

* * *

Relaxed crystal structures

### MgCd5
Space group P-6m2 (No. 187), 6 atoms in the conventional cell
Cell: a = 3.102 Å, c = 15.037 Å
Mg ×1 at 0.0000 0.0000 0.5000; neighbours 6 Cd at 3.05 Å, 6 Mg at 3.10 Å
Cd ×2 at 0.6667 0.3333 0.3355; neighbours 3 Mg at 3.05 Å, 9 Cd at 3.10 Å
Cd ×2 at 0.0000 0.0000 0.1673; neighbours 12 Cd at 3.09 Å
Cd ×1 at 0.6667 0.3333 0.0000; neighbours 12 Cd at 3.09 Å
Volume 125.3 Å³ per formula unit, formation energy -1 kcal/mol

### LaRu2
Space group Fd-3m (No. 227), 24 atoms in the conventional cell, origin choice 2
Cell: a = 7.670 Å
La ×8 at 0.6250 0.6250 0.6250; neighbours 12 Ru at 3.18 Å, 4 La at 3.32 Å
Ru ×16 at 0.7500 0.7500 0.0000; neighbours 6 Ru at 2.71 Å, 6 La at 3.18 Å
Volume 56.4 Å³ per formula unit, formation energy -3 kcal/mol
Same arrangement of atoms: Cr2Fe, LaPt2, LaRh2, YbCo2

* * *

Relaxed crystal structures (±0.03 eV per atom)

Mg14CdSiO16
Space group Cm (No. 8), 64 atoms in the conventional cell
Cell: a = 12.005 Å, b = 11.973 Å, c = 4.312 Å, β = 90.03 °
Mg ×4; neighbours 6 O at 1.98–2.16 Å
Mg ×4; neighbours 6 O at 2.07–2.19 Å
Mg ×4; neighbours 6 O at 2.10–2.20 Å
Mg ×4; neighbours 6 O at 2.07–2.16 Å
Mg ×4; neighbours 6 O at 2.07–2.18 Å
Mg ×2; neighbours 6 O at 2.04–2.16 Å
Mg ×4; neighbours 6 O at 2.05–2.22 Å
Mg ×2; neighbours 6 O at 2.07–2.26 Å
Cd ×2; neighbours 6 O at 2.16–2.25 Å
Si ×2; neighbours 3 O at 1.65–1.89 Å
O ×4; neighbours 1 Si at 1.89 Å, 5 Mg at 2.12–2.22 Å
O ×4; neighbours 5 Mg at 2.02–2.16 Å, 1 Cd at 2.25 Å
O ×4; neighbours 5 Mg at 1.98–2.18 Å
O ×4; neighbours 5 Mg at 2.00–2.26 Å, 1 Cd at 2.21 Å
O ×2; neighbours 6 Mg at 2.11–2.16 Å
O ×4; neighbours 6 Mg at 2.10–2.16 Å
O ×2; neighbours 6 Mg at 2.11–2.16 Å
O ×2; neighbours 1 Si at 1.65 Å, 4 Mg at 2.19 Å
O ×4; neighbours 6 Mg at 2.07–2.19 Å
O ×2; neighbours 2 Cd at 2.16 Å, 4 Mg at 2.16–2.18 Å
Volume 309.9 Å³ per formula unit, formation energy -90.30 eV per formula unit

---

Mg14CdSnO16
Space group Pmmm (No. 47), 32 atoms in the conventional cell
Cell: a = 4.333 Å, b = 8.622 Å, c = 8.638 Å
Mg ×1; neighbours 6 O at 1.96–2.17 Å
Mg ×1; neighbours 6 O at 2.00–2.17 Å
Mg ×2; neighbours 6 O at 2.11–2.21 Å
Mg ×2; neighbours 6 O at 2.15–2.17 Å
Mg ×2; neighbours 6 O at 2.07–2.25 Å
Mg ×2; neighbours 6 O at 2.10–2.21 Å
Mg ×4; neighbours 6 O at 2.08–2.23 Å
Cd ×1; neighbours 6 O at 2.11–2.31 Å
Sn ×1; neighbours 6 O at 2.17–2.35 Å
O ×2; neighbours 5 Mg at 1.96–2.19 Å, 1 Sn at 2.35 Å
O ×2; neighbours 5 Mg at 2.00–2.17 Å, 1 Cd at 2.31 Å
O ×4; neighbours 6 Mg at 2.15 Å
O ×1; neighbours 2 Sn at 2.17 Å, 4 Mg at 2.21–2.25 Å
O ×1; neighbours 4 Mg at 2.11–2.21 Å, 2 Cd at 2.17 Å
O ×1; neighbours 6 Mg at 2.07–2.17 Å
O ×1; neighbours 6 Mg at 2.10–2.17 Å
O ×2; neighbours 1 Cd at 2.11 Å, 4 Mg at 2.17–2.23 Å, 1 Sn at 2.21 Å
O ×2; neighbours 6 Mg at 2.08–2.17 Å
Volume 322.7 Å³ per formula unit, formation energy -87.78 eV per formula unit

---

Mg30CdSnO32
Space group P4/mmm (No. 123), 64 atoms in the conventional cell
Cell: a = 8.495 Å, c = 8.497 Å
Mg ×2; neighbours 6 O at 1.96–2.17 Å
Mg ×1; neighbours 6 O at 1.95–2.15 Å
Mg ×2; neighbours 6 O at 2.08–2.12 Å
Mg ×1; neighbours 6 O at 2.01–2.13 Å
Mg ×4; neighbours 6 O at 2.11–2.15 Å
Mg ×4; neighbours 6 O at 2.12 Å
Mg ×8; neighbours 6 O at 2.08–2.17 Å
Mg ×8; neighbours 6 O at 2.10–2.15 Å
Cd ×1; neighbours 6 O at 2.21–2.24 Å
Sn ×1; neighbours 6 O at 2.28 Å
O ×2; neighbours 5 Mg at 1.95–2.17 Å, 1 Sn at 2.30 Å
O ×4; neighbours 6 Mg at 2.08–2.17 Å
O ×2; neighbours 5 Mg at 2.01–2.14 Å, 1 Cd at 2.24 Å
O ×8; neighbours 6 Mg at 2.12 Å
O ×4; neighbours 5 Mg at 1.96–2.17 Å, 1 Sn at 2.28 Å
O ×4; neighbours 5 Mg at 2.04–2.15 Å, 1 Cd at 2.21 Å
O ×4; neighbours 6 Mg at 2.08–2.15 Å
O ×4; neighbours 6 Mg at 2.10–2.13 Å
Volume 613.2 Å³ per formula unit, formation energy -188.32 eV per formula unit

---

Mg6CdSnO8
Space group P4mm (No. 99), 16 atoms in the conventional cell
Cell: a = 4.178 Å, c = 10.092 Å
Mg ×1; neighbours 6 O at 2.07–2.14 Å
Mg ×1; neighbours 5 O at 1.94–2.10 Å
Mg ×2; neighbours 5 O at 2.05–2.14 Å
Mg ×2; neighbours 6 O at 2.04–2.27 Å
Cd ×1; neighbours 5 O at 2.30–2.34 Å
Sn ×1; neighbours 5 O at 2.16–2.64 Å
O ×1; neighbours 5 Mg at 2.07–2.09 Å
O ×1; neighbours 5 Mg at 2.09–2.14 Å, 1 Sn at 2.64 Å
O ×1; neighbours 4 Mg at 2.14 Å, 1 Cd at 2.34 Å
O ×1; neighbours 5 Mg at 1.94–2.09 Å
O ×2; neighbours 1 Mg at 2.04 Å, 2 Sn at 2.16 Å, 2 Cd at 2.30 Å
O ×2; neighbours 6 Mg at 2.05–2.27 Å
Volume 176.2 Å³ per formula unit, formation energy -39.98 eV per formula unit

---

Mg6CdSnO8
Space group Pmm2 (No. 25), 16 atoms in the conventional cell
Cell: a = 4.182 Å, b = 8.321 Å, c = 5.193 Å
Mg ×1; neighbours 5 O at 2.02–2.15 Å
Mg ×1; neighbours 5 O at 2.03–2.16 Å
Mg ×2; neighbours 5 O at 2.02–2.16 Å
Mg ×2; neighbours 5 O at 2.09–2.19 Å
Cd ×1; neighbours 5 O at 2.17–2.20 Å
Sn ×1; neighbours 5 O at 2.16–2.18 Å
O ×2; neighbours 3 Mg at 2.02–2.15 Å, 1 Cd at 2.17 Å, 1 Sn at 2.18 Å
O ×2; neighbours 5 Mg at 2.10–2.16 Å
O ×1; neighbours 4 Mg at 2.09–2.13 Å, 1 Sn at 2.16 Å
O ×1; neighbours 4 Mg at 2.11 Å, 1 Cd at 2.19 Å
O ×1; neighbours 3 Mg at 2.02–2.19 Å, 2 Sn at 2.16 Å
O ×1; neighbours 3 Mg at 2.03–2.09 Å, 2 Cd at 2.20 Å
Volume 180.7 Å³ per formula unit, formation energy -38.81 eV per formula unit

---

SrMg14CdO16
Space group Pmmm (No. 47), 32 atoms in the conventional cell
Cell: a = 4.362 Å, b = 8.583 Å, c = 8.650 Å
Sr ×1; neighbours 6 O at 2.18–2.34 Å
Mg ×1; neighbours 6 O at 1.95–2.18 Å
Mg ×1; neighbours 6 O at 1.99–2.18 Å
Mg ×2; neighbours 6 O at 2.11–2.21 Å
Mg ×2; neighbours 6 O at 2.14–2.18 Å
Mg ×2; neighbours 6 O at 2.06–2.23 Å
Mg ×2; neighbours 6 O at 2.09–2.20 Å
Mg ×4; neighbours 6 O at 2.07–2.22 Å
Cd ×1; neighbours 6 O at 2.09–2.30 Å
O ×2; neighbours 5 Mg at 1.95–2.20 Å, 1 Sr at 2.34 Å
O ×2; neighbours 5 Mg at 1.99–2.18 Å, 1 Cd at 2.30 Å
O ×4; neighbours 6 Mg at 2.14–2.18 Å
O ×1; neighbours 2 Sr at 2.18 Å, 4 Mg at 2.21–2.23 Å
O ×1; neighbours 4 Mg at 2.11–2.20 Å, 2 Cd at 2.18 Å
O ×1; neighbours 6 Mg at 2.06–2.18 Å
O ×1; neighbours 6 Mg at 2.09–2.18 Å
O ×2; neighbours 1 Cd at 2.09 Å, 4 Mg at 2.18–2.22 Å, 1 Sr at 2.24 Å
O ×2; neighbours 6 Mg at 2.07–2.18 Å
Volume 323.8 Å³ per formula unit, formation energy -91.98 eV per formula unit

---

SrMg6CdO8
Space group P4/mmm (No. 123), 16 atoms in the conventional cell
Cell: a = 4.479 Å, c = 8.840 Å
Sr ×1; neighbours 6 O at 2.24–2.29 Å
Mg ×1; neighbours 6 O at 2.24 Å
Mg ×1; neighbours 6 O at 2.18–2.24 Å
Mg ×4; neighbours 6 O at 2.14–2.28 Å
Cd ×1; neighbours 6 O at 2.13–2.24 Å
O ×2; neighbours 1 Cd at 2.13 Å, 4 Mg at 2.24 Å, 1 Sr at 2.29 Å
O ×2; neighbours 6 Mg at 2.18–2.24 Å
O ×2; neighbours 4 Mg at 2.24–2.28 Å, 2 Sr at 2.24 Å
O ×2; neighbours 4 Mg at 2.14–2.24 Å, 2 Cd at 2.24 Å
Volume 177.4 Å³ per formula unit, formation energy -42.09 eV per formula unit

---

SrMg6CdO8
Space group P4/mmm (No. 123), 16 atoms in the conventional cell
Cell: a = 4.475 Å, c = 8.773 Å
Sr ×1; neighbours 6 O at 2.24–2.40 Å
Mg ×1; neighbours 6 O at 1.98–2.24 Å
Mg ×1; neighbours 6 O at 2.04–2.24 Å
Mg ×4; neighbours 6 O at 2.04–2.35 Å
Cd ×1; neighbours 6 O at 2.24–2.35 Å
O ×2; neighbours 5 Mg at 1.98–2.24 Å, 1 Sr at 2.40 Å
O ×2; neighbours 5 Mg at 2.04–2.24 Å, 1 Cd at 2.35 Å
O ×2; neighbours 2 Sr at 2.24 Å, 2 Cd at 2.24 Å, 2 Mg at 2.35 Å
O ×2; neighbours 6 Mg at 2.04–2.24 Å
Volume 175.7 Å³ per formula unit, formation energy -43.07 eV per formula unit

* * *

MgCd polymorphs (±7 meV/atom)

1) Pmma, 41.4 Å³ per formula unit, relative energy 0 meV/atom
   Mg: 8 Cd at 3.03–3.08 Å, 4 Mg at 3.14–3.20 Å
   Cd: 8 Mg at 3.03–3.08 Å, 4 Cd at 3.11–3.20 Å
2) Amm2, 41.7 Å³ per formula unit, relative energy 17 meV/atom
   Mg: 8 Cd at 3.03–3.12 Å, 4 Mg at 3.16–3.19 Å
   Mg: 6 Cd at 3.05–3.07 Å, 6 Mg at 3.10–3.19 Å
   Mg: 8 Cd at 3.04–3.13 Å, 4 Mg at 3.10–3.19 Å
   Cd: 8 Mg at 3.04–3.07 Å, 4 Cd at 3.08–3.19 Å
   Cd: 6 Mg at 3.03 Å, 6 Cd at 3.08–3.19 Å
   Cd: 8 Mg at 3.05–3.13 Å, 4 Cd at 3.09–3.19 Å
3) P-3m1, 43.0 Å³ per formula unit, relative energy 70 meV/atom
   Mg: 3 Cd at 3.02 Å, 9 Mg at 3.16–3.18 Å
   Cd: 3 Mg at 3.02 Å, 9 Cd at 3.06–3.18 Å
4) Cm, 42.1 Å³ per formula unit, relative energy 30 meV/atom
   Mg: 6 Cd at 2.99–3.08 Å, 6 Mg at 3.17–3.19 Å
   Mg: 7 Cd at 3.02–3.12 Å, 5 Mg at 3.10–3.19 Å
   Mg: 7 Cd at 3.03–3.07 Å, 5 Mg at 3.10–3.19 Å
   Cd: 7 Mg at 2.99–3.07 Å, 5 Cd at 3.14–3.23 Å
   Cd: 6 Mg at 3.03–3.12 Å, 6 Cd at 3.12–3.17 Å
   Cd: 7 Mg at 3.02–3.08 Å, 5 Cd at 3.12–3.23 Å
5) R-3m, 43.1 Å³ per formula unit, relative energy 54 meV/atom
   Mg: 6 Cd at 3.04 Å, 6 Mg at 3.22 Å
   Cd: 6 Mg at 3.04 Å, 6 Cd at 3.22 Å
6) Pmmn, 42.3 Å³ per formula unit, relative energy 40 meV/atom
   Mg: 6 Cd at 3.01–3.08 Å, 6 Mg at 3.15–3.20 Å
   Cd: 6 Mg at 3.01–3.08 Å, 6 Cd at 3.18–3.20 Å
7) P4/mmm, 41.8 Å³ per formula unit, relative energy 17 meV/atom
   Mg: 8 Cd at 3.03 Å, 4 Mg at 3.24 Å
   Cd: 8 Mg at 3.03 Å, 4 Cd at 3.24 Å
8) Amm2, 41.6 Å³ per formula unit, relative energy 24 meV/atom
   Mg: 5 Mg at 3.03–3.16 Å, 7 Cd at 3.05–3.12 Å
   Mg: 8 Cd at 3.03–3.09 Å, 4 Mg at 3.16 Å
   Cd: 8 Mg at 3.04–3.08 Å, 4 Cd at 3.14 Å
   Cd: 7 Mg at 3.03–3.12 Å, 5 Cd at 3.05–3.14 Å

* * *

Isostructural Mg14MCd, M = Cr, Mn, Fe and Ni, P-6m2 (No. 187) (±5 kJ/mol per atom)

compound  a (Å)  c (Å)   M–Mg distance (Å)  formation energy (kJ/mol)
Mg14CrCd  6.295  10.148  3.08               75
Mg14MnCd  6.293  10.172  3.09               23
Mg14FeCd  6.254  10.071  3.01               88
Mg14NiCd  6.234  9.975   2.95               13